Relaxed crystal structures (computed, ±0.03 eV/atom)

Na4Al2Zr2Si3S3O24
Space group P1 (No. 1), 114 atoms in the conventional cell
Cell: a = 8.697 Å, b = 8.722 Å, c = 22.137 Å, α = 89.74 °, β = 88.68 °, γ = 60.65 °
Na: neighbours 4 to 8 O at 2.17–3.03 Å
Zr: neighbours 6 O at 1.91–2.30 Å
Al: neighbours 4 to 6 O at 1.71–2.29 Å
Si: neighbours 4 O at 1.58–1.66 Å
S: neighbours 4 O at 1.44–1.52 Å
O: neighbours 0 to 1 Si at 1.58–1.66 Å, 0 to 1 Al at 1.71–2.29 Å, 0 to 2 Na at 2.17–3.03 Å, 0 to 1 S at 1.44–1.52 Å, 0 to 1 Zr at 1.91–2.30 Å
Volume 487.7 Å³ per formula unit, formation energy -2.647 eV/atom

---

NaZnAl3S6O24
Space group P3 (No. 143), 105 atoms in the conventional cell
Cell: a = 8.039 Å, c = 21.690 Å
Na ×1 at 0.6667 0.3333 0.0008; neighbours 6 O at 2.38–2.50 Å
Na ×1 at 0.3333 0.6667 0.8327; neighbours 6 O at 2.47–2.70 Å
Na ×1 at 0.3333 0.6667 0.3318; neighbours 9 O at 2.42–3.04 Å
Al ×1 at 0.6667 0.3333 0.6518; neighbours 6 O at 1.89 Å
Al ×1 at 0.6667 0.3333 0.1498; neighbours 6 O at 1.85–1.89 Å
Al ×1 at 0.3333 0.6667 0.6764; neighbours 6 O at 1.86 Å
Al ×1 at 0.3333 0.6667 0.1852; neighbours 6 O at 1.85–1.90 Å
Al ×1 at 0.3333 0.6667 0.4784; neighbours 6 O at 1.88–1.90 Å
Al ×1 at 0.0000 0.0000 0.0201; neighbours 6 O at 1.86–1.88 Å
Al ×1 at 0.0000 0.0000 0.5231; neighbours 6 O at 1.85–1.88 Å
Al ×1 at 0.0000 0.0000 0.3152; neighbours 6 O at 1.88 Å
Al ×1 at 0.0000 0.0000 0.8106; neighbours 6 O at 1.87–1.89 Å
Zn ×1 at 0.6667 0.3333 0.3575; neighbours 6 O at 2.04–2.07 Å
Zn ×1 at 0.6667 0.3333 0.8545; neighbours 6 O at 2.01–2.06 Å
Zn ×1 at 0.3333 0.6667 0.9790; neighbours 6 O at 2.05–2.09 Å
S ×3 at 0.9630 0.3388 0.2520; neighbours 4 O at 1.45–1.48 Å
S ×3 at 0.9635 0.6260 0.7483; neighbours 4 O at 1.45–1.47 Å
S ×3 at 0.6214 0.6619 0.5818; neighbours 4 O at 1.46 Å
S ×3 at 0.6244 0.9637 0.0833; neighbours 4 O at 1.45–1.47 Å
S ×3 at 0.2847 0.0025 0.9167; neighbours 4 O at 1.45–1.47 Å
S ×3 at 0.2750 0.2866 0.4180; neighbours 4 O at 1.44–1.48 Å
O ×3 at 0.9082 0.4174 0.3032; neighbours 1 S at 1.45 Å, 1 Zn at 2.07 Å, 1 Na at 3.04 Å
O ×3 at 0.8980 0.5198 0.8054; neighbours 1 S at 1.45 Å, 1 Zn at 2.01 Å
O ×3 at 0.4458 0.2588 0.7007; neighbours 1 S at 1.47 Å, 1 Al at 1.89 Å
O ×3 at 0.4692 0.1422 0.1957; neighbours 1 S at 1.46 Å, 1 Al at 1.85 Å
O ×3 at 0.5543 0.7446 0.6294; neighbours 1 S at 1.47 Å, 1 Al at 1.86 Å
O ×3 at 0.5298 0.8586 0.1395; neighbours 1 S at 1.46 Å, 1 Al at 1.85 Å
O ×3 at 0.0932 0.5855 0.0317; neighbours 1 S at 1.45 Å, 1 Zn at 2.05 Å
O ×3 at 0.1217 0.4887 0.5251; neighbours 1 S at 1.47 Å, 1 Al at 1.88 Å
O ×3 at 0.2117 0.0562 0.9709; neighbours 1 S at 1.47 Å, 1 Al at 1.86 Å
O ×3 at 0.1708 0.2037 0.4751; neighbours 1 S at 1.46 Å, 1 Al at 1.85 Å
O ×3 at 0.7809 0.9242 0.3647; neighbours 1 S at 1.48 Å, 1 Al at 1.89 Å
O ×3 at 0.8280 0.7934 0.8596; neighbours 1 S at 1.47 Å, 1 Al at 1.87 Å
O ×3 at 0.7555 0.1840 0.4113; neighbours 1 S at 1.44 Å, 1 Zn at 2.04 Å
O ×3 at 0.6350 0.5080 0.9174; neighbours 1 S at 1.45 Å, 1 Zn at 2.06 Å, 1 Na at 2.38 Å
O ×3 at 0.5920 0.4751 0.6009; neighbours 1 S at 1.46 Å, 1 Al at 1.89 Å
O ×3 at 0.6986 0.1700 0.0941; neighbours 1 S at 1.47 Å, 1 Al at 1.89 Å, 1 Na at 2.50 Å
O ×3 at 0.3968 0.5229 0.7284; neighbours 1 S at 1.47 Å, 1 Al at 1.86 Å, 1 Na at 2.70 Å
O ×3 at 0.2990 0.8300 0.2408; neighbours 1 S at 1.48 Å, 1 Al at 1.90 Å, 1 Na at 2.46 Å
O ×3 at 0.2334 0.8001 0.9186; neighbours 1 S at 1.47 Å, 1 Zn at 2.09 Å, 1 Na at 2.47 Å
O ×3 at 0.3486 0.4953 0.4214; neighbours 1 S at 1.48 Å, 1 Al at 1.90 Å, 1 Na at 2.42 Å
O ×3 at 0.0662 0.8527 0.0714; neighbours 1 S at 1.46 Å, 1 Al at 1.88 Å
O ×3 at 0.9684 0.1742 0.5724; neighbours 1 S at 1.46 Å, 1 Al at 1.88 Å
O ×3 at 0.9304 0.1459 0.2648; neighbours 1 S at 1.46 Å, 1 Al at 1.88 Å
O ×3 at 0.0322 0.8306 0.7578; neighbours 1 S at 1.46 Å, 1 Al at 1.89 Å
Volume 404.6 Å³ per formula unit, formation energy -2.072 eV/atom

---

Na3Zn3AlS6O24
Space group P1 (No. 1), 111 atoms in the conventional cell
Cell: a = 8.473 Å, b = 8.488 Å, c = 21.582 Å, α = 89.95 °, β = 89.80 °, γ = 60.11 °
Na: neighbours 6 to 8 O at 2.29–3.04 Å
Al: neighbours 6 O at 1.85–1.94 Å
Zn: neighbours 6 O at 1.93–2.35 Å
S: neighbours 4 O at 1.44–1.49 Å
O: neighbours 1 S at 1.44–1.49 Å, 0 to 1 Zn at 1.93–2.35 Å, 0 to 3 Na at 2.29–3.04 Å, 0 to 1 Al at 1.85–1.94 Å
Volume 448.6 Å³ per formula unit, formation energy -1.909 eV/atom

---

Na2Al2Si3O14
Space group Fdd2 (No. 43), 168 atoms in the conventional cell
Cell: a = 18.019 Å, b = 18.470 Å, c = 6.649 Å
Na ×16 at 0.5301 0.7831 0.8611; neighbours 6 O at 2.28–2.58 Å
Al ×16 at 0.7151 0.8443 0.8654; neighbours 4 O at 1.72–1.77 Å
Si ×8 at 0.7500 0.7500 0.2451; neighbours 4 O at 1.60–1.63 Å
Si ×16 at 0.5974 0.9639 0.8661; neighbours 4 O at 1.62–1.63 Å
O ×16 at 0.7358 0.8200 0.1086; neighbours 1 Si at 1.60 Å, 1 Al at 1.72 Å
O ×16 at 0.6828 0.9347 0.8551; neighbours 1 Si at 1.63 Å, 1 Al at 1.77 Å, 2 Na at 2.46–2.58 Å
O ×16 at 0.6509 0.7843 0.7605; neighbours 1 Si at 1.62 Å, 1 Al at 1.75 Å, 1 Na at 2.28 Å
O ×16 at 0.5431 0.9022 0.9570; neighbours 1 Si at 1.62 Å, 1 Al at 1.76 Å, 1 Na at 2.30 Å
O ×16 at 0.5713 0.9863 0.6415; neighbours 2 Si at 1.62 Å
O ×16 at 0.6843 0.9389 0.3595; neighbours 1 O at 1.20 Å, 2 Na at 2.46–2.48 Å
O ×16 at 0.6406 0.8900 0.3719; neighbours 1 O at 1.20 Å
Volume 276.6 Å³ per formula unit, formation energy -2.515 eV/atom

---

NaAlSi3O8
Space group Pc (No. 7), 26 atoms in the conventional cell
Cell: a = 8.180 Å, b = 4.783 Å, c = 11.681 Å, β = 132.37 °
Na ×2 at 0.4852 0.2059 0.9941; neighbours 5 O at 2.30–2.67 Å
Al ×2 at 0.3526 0.3668 0.6568; neighbours 4 O at 1.72–1.75 Å
Si ×2 at 0.0263 0.0897 0.3393; neighbours 4 O at 1.60–1.63 Å
Si ×2 at 0.6525 0.8640 0.8413; neighbours 4 O at 1.60–1.64 Å
Si ×2 at 0.9642 0.5799 0.1536; neighbours 4 O at 1.58–1.63 Å
O ×2 at 0.5206 0.6480 0.6993; neighbours 1 Si at 1.60 Å, 1 Al at 1.74 Å, 1 Na at 2.32 Å
O ×2 at 0.0762 0.7979 0.2968; neighbours 2 Si at 1.62 Å, 1 Na at 2.47 Å
O ×2 at 0.5042 0.1258 0.8089; neighbours 1 Si at 1.60 Å, 1 Al at 1.75 Å, 1 Na at 2.30 Å
O ×2 at 0.8929 0.2990 0.1900; neighbours 2 Si at 1.63 Å, 1 Na at 2.50 Å
O ×2 at 0.1373 0.4878 0.6383; neighbours 1 Si at 1.58 Å, 1 Al at 1.72 Å
O ×2 at 0.8658 0.0253 0.3703; neighbours 2 Si at 1.61–1.63 Å
O ×2 at 0.2615 0.2128 0.4866; neighbours 1 Si at 1.60 Å, 1 Al at 1.75 Å, 1 Na at 2.67 Å
O ×2 at 0.7345 0.7135 0.9984; neighbours 2 Si at 1.62 Å
Volume 168.8 Å³ per formula unit, formation energy -3.168 eV/atom

---

Na3Al3Si3O14
Space group Pna2_1 (No. 33), 92 atoms in the conventional cell
Cell: a = 16.056 Å, b = 14.994 Å, c = 5.224 Å
Na ×4 at 0.0768 0.2424 0.9758; neighbours 7 O at 2.34–3.03 Å
Na ×4 at 0.4087 0.2573 0.4689; neighbours 7 O at 2.33–2.95 Å
Na ×4 at 0.2146 0.4948 0.5512; neighbours 6 O at 2.38–2.68 Å
Al ×4 at 0.2941 0.2445 0.9843; neighbours 4 O at 1.74 Å
Al ×4 at 0.0470 0.3918 0.5030; neighbours 4 O at 1.71–1.75 Å
Al ×4 at 0.0501 0.1045 0.5177; neighbours 4 O at 1.73–1.75 Å
Si ×4 at 0.1914 0.2561 0.4874; neighbours 4 O at 1.61–1.63 Å
Si ×4 at 0.4360 0.3941 0.0172; neighbours 4 O at 1.61 Å
Si ×4 at 0.4424 0.1113 0.0033; neighbours 4 O at 1.60–1.62 Å
O ×4 at 0.2470 0.4906 0.0479; neighbours 2 Na at 2.65–2.68 Å
O ×4 at 0.1284 0.1803 0.5910; neighbours 1 Si at 1.61 Å, 1 Al at 1.74 Å, 1 Na at 2.36 Å
O ×4 at 0.2063 0.2442 0.1817; neighbours 1 Si at 1.62 Å, 1 Al at 1.75 Å, 1 Na at 2.34 Å
O ×4 at 0.3564 0.3325 0.0848; neighbours 1 Si at 1.62 Å, 1 Al at 1.74 Å, 1 Na at 2.45 Å
O ×4 at 0.4809 0.1501 0.7394; neighbours 1 Si at 1.62 Å, 1 Al at 1.75 Å, 2 Na at 2.43–2.55 Å
O ×4 at 0.5020 0.1511 0.2265; neighbours 1 Si at 1.62 Å, 1 Al at 1.74 Å, 2 Na at 2.39–2.53 Å
O ×4 at 0.3475 0.1447 0.0453; neighbours 1 Si at 1.62 Å, 1 Al at 1.75 Å, 2 Na at 2.46–2.95 Å
O ×4 at 0.2764 0.2515 0.6540; neighbours 1 Si at 1.62 Å, 1 Al at 1.75 Å, 1 Na at 2.33 Å
O ×4 at 0.5085 0.3677 0.2206; neighbours 1 Si at 1.62 Å, 1 Al at 1.74 Å, 2 Na at 2.36–2.64 Å
O ×4 at 0.1487 0.3528 0.5421; neighbours 1 Si at 1.63 Å, 1 Al at 1.75 Å, 2 Na at 2.38–3.03 Å
O ×4 at 0.3699 0.5032 0.5202; neighbours 1 Na at 2.50 Å
O ×4 at 0.4705 0.3693 0.7348; neighbours 1 Si at 1.62 Å, 1 Al at 1.75 Å, 2 Na at 2.39–2.70 Å
O ×4 at 0.4381 0.0049 0.0080; neighbours 1 Si at 1.60 Å, 1 Al at 1.71 Å, 1 Na at 2.47 Å
O ×4 at 0.4096 0.4977 0.0349; neighbours 1 Si at 1.61 Å, 1 Al at 1.73 Å
Volume 314.4 Å³ per formula unit, formation energy -2.633 eV/atom

---

NaAlSiO4
Space group P1 (No. 1), 56 atoms in the conventional cell
Cell: a = 8.862 Å, b = 9.484 Å, c = 10.040 Å, α = 89.46 °, β = 87.95 °, γ = 65.27 °
Na ×1 at 0.4991 0.7264 0.4569; neighbours 7 O at 2.32–2.87 Å
Na ×1 at 0.4298 0.3537 0.9007; neighbours 5 O at 2.34–2.80 Å
Na ×1 at 0.8357 0.5115 0.0231; neighbours 3 O at 2.24–3.02 Å
Na ×1 at 0.9471 0.5509 0.5155; neighbours 4 O at 2.23–2.51 Å
Na ×1 at 0.3458 0.2246 0.5542; neighbours 5 O at 2.13–2.62 Å
Na ×1 at 0.0714 0.8029 0.0287; neighbours 6 O at 2.20–2.55 Å
Na ×1 at 0.6632 0.8584 0.0543; neighbours 6 O at 2.21–2.71 Å
Na ×1 at 0.9482 0.1879 0.5202; neighbours 6 O at 2.26–2.99 Å
Al ×1 at 0.1026 0.8344 0.3602; neighbours 5 O at 1.76–1.99 Å
Al ×1 at 0.3074 0.0563 0.8523; neighbours 4 O at 1.75–1.80 Å
Al ×1 at 0.8945 0.1476 0.8290; neighbours 5 O at 1.78–1.88 Å
Al ×1 at 0.7095 0.9114 0.3491; neighbours 4 O at 1.75–1.83 Å
Al ×1 at 0.4407 0.2130 0.2485; neighbours 3 O at 1.72–1.99 Å
Al ×1 at 0.4208 0.6866 0.8815; neighbours 5 O at 1.75–1.93 Å
Al ×1 at 0.5928 0.3883 0.3828; neighbours 4 O at 1.72–1.77 Å
Al ×1 at 0.6227 0.7881 0.7681; neighbours 3 O at 1.74–1.86 Å
Si ×1 at 0.6677 0.4788 0.6813; neighbours 4 O at 1.60–1.68 Å
Si ×1 at 0.3674 0.5516 0.1783; neighbours 4 O at 1.59–1.70 Å
Si ×1 at 0.0356 0.3592 0.7684; neighbours 3 O at 1.61–1.88 Å
Si ×1 at 0.3744 0.9736 0.2544; neighbours 3 O at 1.63–1.70 Å
Si ×1 at 0.9969 0.6114 0.2462; neighbours 3 O at 1.60–1.87 Å
Si ×1 at 0.6194 0.0490 0.7387; neighbours 3 O at 1.60–1.69 Å
Si ×1 at 0.1082 0.8225 0.7015; neighbours 4 O at 1.56–1.75 Å
Si ×1 at 0.8368 0.1205 0.2376; neighbours 4 O at 1.58–1.67 Å
O ×1 at 0.4847 0.5595 0.2947; neighbours 1 Si at 1.61 Å, 1 Al at 1.75 Å, 1 Na at 2.33 Å
O ×1 at 0.3316 0.9520 0.0936; neighbours 1 O at 1.49 Å, 1 Si at 1.70 Å, 1 Na at 2.70 Å
O ×1 at 0.9154 0.7708 0.3615; neighbours 2 Al at 1.76–1.99 Å, 1 Si at 1.79 Å, 1 Na at 2.51 Å
O ×1 at 0.0921 0.1727 0.8480; neighbours 2 Al at 1.76–1.88 Å, 1 Si at 1.81 Å
O ×1 at 0.1971 0.7436 0.8306; neighbours 1 Si at 1.56 Å, 1 Al at 1.91 Å, 1 Na at 2.20 Å
O ×1 at 0.6801 0.0666 0.2301; neighbours 1 Si at 1.67 Å, 2 Al at 1.83–1.99 Å, 1 Na at 2.71 Å
O ×1 at 0.3920 0.8688 0.7796; neighbours 3 Al at 1.77–1.93 Å
O ×1 at 0.3951 0.0492 0.0126; neighbours 1 O at 1.49 Å, 1 Al at 1.80 Å, 1 Na at 2.36 Å
O ×1 at 0.6659 0.0633 0.5760; neighbours 1 O at 1.48 Å, 1 Si at 1.69 Å, 1 Na at 2.62 Å
O ×1 at 0.6716 0.4081 0.5346; neighbours 1 Si at 1.62 Å, 1 Al at 1.74 Å, 2 Na at 2.47–2.87 Å
O ×1 at 0.6231 0.6891 0.9145; neighbours 2 Al at 1.74–1.85 Å, 2 Na at 2.24–2.29 Å
O ×1 at 0.3889 0.3754 0.1422; neighbours 1 Si at 1.64 Å, 1 Al at 1.77 Å, 1 Na at 2.44 Å
O ×1 at 0.1765 0.6661 0.2444; neighbours 2 Si at 1.70–1.87 Å, 1 Al at 1.85 Å, 1 Na at 2.51 Å
O ×1 at 0.4632 0.2952 0.3942; neighbours 2 Al at 1.72 Å, 1 Na at 2.13 Å
O ×1 at 0.6923 0.1579 0.8062; neighbours 1 Si at 1.60 Å, 1 Al at 1.78 Å, 1 Na at 2.45 Å
O ×1 at 0.0808 0.3208 0.6121; neighbours 1 Si at 1.61 Å, 3 Na at 2.19–2.27 Å
O ×1 at 0.1733 0.7646 0.5368; neighbours 1 O at 1.56 Å, 1 Si at 1.75 Å, 1 Al at 1.92 Å, 1 Na at 2.84 Å
O ×1 at 0.2655 0.9006 0.3414; neighbours 1 Si at 1.63 Å, 1 Al at 1.80 Å, 1 Na at 2.37 Å
O ×1 at 0.8273 0.3521 0.7661; neighbours 2 Si at 1.68–1.88 Å, 1 Al at 1.88 Å, 2 Na at 2.86–3.02 Å
O ×1 at 0.0533 0.7065 0.6114; neighbours 1 O at 1.56 Å, 1 Si at 1.66 Å, 1 Na at 2.29 Å
O ×1 at 0.4160 0.1483 0.7654; neighbours 1 Si at 1.66 Å, 1 Al at 1.75 Å, 2 Na at 2.26–2.43 Å
O ×1 at 0.9684 0.0579 0.1073; neighbours 1 O at 1.48 Å, 1 Si at 1.66 Å, 1 Na at 2.33 Å
O ×1 at 0.4984 0.5235 0.7673; neighbours 1 Si at 1.60 Å, 1 Al at 1.81 Å, 1 Na at 2.34 Å
O ×1 at 0.6954 0.6372 0.6458; neighbours 1 Si at 1.65 Å, 1 Al at 1.78 Å, 2 Na at 2.38–2.51 Å
O ×1 at 0.9945 0.0009 0.7013; neighbours 1 Si at 1.57 Å, 1 Al at 1.81 Å, 1 Na at 2.45 Å
O ×1 at 0.9434 0.0244 0.3600; neighbours 1 Si at 1.60 Å, 1 Al at 1.76 Å, 1 Na at 2.26 Å
O ×1 at 0.8599 0.0807 0.9932; neighbours 1 O at 1.48 Å, 1 Al at 1.82 Å, 1 Na at 2.55 Å
O ×1 at 0.9134 0.6885 0.1095; neighbours 1 Si at 1.60 Å, 3 Na at 2.21–2.25 Å
O ×1 at 0.5696 0.8488 0.2796; neighbours 1 Si at 1.66 Å, 1 Al at 1.75 Å, 2 Na at 2.32–2.40 Å
O ×1 at 0.7635 0.2999 0.2693; neighbours 1 Si at 1.58 Å, 1 Al at 1.77 Å, 1 Na at 2.99 Å
O ×1 at 0.5957 0.9711 0.5031; neighbours 1 O at 1.48 Å, 1 Al at 1.78 Å, 2 Na at 2.54–2.84 Å
O ×1 at 0.3741 0.6281 0.0381; neighbours 1 Si at 1.59 Å, 1 Al at 1.75 Å, 2 Na at 2.50–2.80 Å
Volume 95.7 Å³ per formula unit, formation energy -2.452 eV/atom

---

Na2Al2Si3O10
Space group Fdd2 (No. 43), 136 atoms in the conventional cell
Cell: a = 17.136 Å, b = 18.196 Å, c = 6.593 Å
Na ×16 at 0.9908 0.6998 0.7502; neighbours 4 O at 2.32–2.47 Å
Al ×16 at 0.7826 0.6530 0.8405; neighbours 4 O at 1.72–1.76 Å
Si ×16 at 0.8975 0.5289 0.8371; neighbours 4 O at 1.61–1.63 Å
Si ×8 at 0.7500 0.7500 0.2160; neighbours 4 O at 1.60–1.63 Å
O ×16 at 0.8557 0.7094 0.7384; neighbours 1 Si at 1.61 Å, 1 Al at 1.75 Å, 1 Na at 2.32 Å
O ×16 at 0.9225 0.5043 0.6094; neighbours 2 Si at 1.62 Å
O ×16 at 0.9558 0.5917 0.9170; neighbours 1 Si at 1.61 Å, 1 Al at 1.75 Å, 1 Na at 2.33 Å
O ×16 at 0.8083 0.5594 0.8203; neighbours 1 Si at 1.63 Å, 1 Al at 1.76 Å, 2 Na at 2.41–2.47 Å
O ×16 at 0.7565 0.6765 0.0836; neighbours 1 Si at 1.60 Å, 1 Al at 1.72 Å
Volume 257.0 Å³ per formula unit, formation energy -3.099 eV/atom